Relaxed crystal structures (calculated, ±5 kJ/mol per atom)

La4SnSb2
Space group I-42d (No. 122), 28 atoms in the conventional cell
Cell: a = 9.646 Å, c = 9.665 Å
La ×16; neighbours 4 Sb at 3.20–3.49 Å, 2 Sn at 3.21–3.48 Å, 11 La at 3.70–4.60 Å
Sn ×4; neighbours 8 La at 3.21–3.48 Å
Sb ×8; neighbours 8 La at 3.20–3.49 Å
Volume 224.8 Å³ per formula unit, formation energy -791 kJ/mol
Same arrangement of atoms: La4SnBi2

---

PrGe3
Space group Pm-3m (No. 221), 4 atoms in the conventional cell
Cell: a = 4.331 Å
Pr ×1; neighbours 12 Ge at 3.06 Å, 6 Pr at 4.33 Å
Ge ×3; neighbours 4 Pr at 3.06 Å
Volume 81.3 Å³ per formula unit, formation energy -183 kJ/mol
Same arrangement of atoms: NpSi3

---

Tl2MgEr2W4O16
Space group P1 (No. 1), 25 atoms in the conventional cell
Cell: a = 7.299 Å, b = 7.355 Å, c = 7.820 Å, α = 62.86 °, β = 88.44 °, γ = 62.22 °
Er ×1; neighbours 7 O at 2.22–2.48 Å
Er ×1; neighbours 7 O at 2.23–2.46 Å
Mg ×1; neighbours 4 O at 1.97–2.02 Å
Tl ×1; neighbours 7 O at 2.67–3.04 Å
Tl ×1; neighbours 6 O at 2.52–3.13 Å
W ×1; neighbours 6 O at 1.81–2.13 Å
W ×1; neighbours 6 O at 1.79–2.17 Å
W ×1; neighbours 6 O at 1.83–2.06 Å
W ×1; neighbours 6 O at 1.82–2.12 Å
O ×1; neighbours 2 W at 1.86–2.05 Å, 2 Tl at 2.53–2.92 Å
O ×1; neighbours 2 W at 1.93–1.98 Å, 2 Tl at 2.67–2.72 Å
O ×1; neighbours 1 Mg at 1.99 Å, 2 W at 2.00–2.04 Å
O ×1; neighbours 2 W at 1.96–2.08 Å, 1 Mg at 2.02 Å, 1 Tl at 2.90 Å
O ×1; neighbours 1 W at 1.83 Å, 2 Er at 2.39–2.48 Å, 1 Tl at 2.90 Å
O ×1; neighbours 1 W at 1.86 Å, 2 Er at 2.37–2.46 Å, 1 Tl at 3.01 Å
O ×1; neighbours 1 W at 1.88 Å, 1 Mg at 1.97 Å, 1 Er at 2.28 Å
O ×1; neighbours 1 W at 1.79 Å, 1 Er at 2.28 Å
O ×1; neighbours 2 W at 2.02–2.13 Å, 1 Er at 2.29 Å
O ×1; neighbours 2 W at 1.92–2.17 Å, 1 Er at 2.30 Å, 1 Tl at 3.04 Å
O ×1; neighbours 2 W at 1.94–2.06 Å, 1 Er at 2.26 Å, 1 Tl at 3.13 Å
O ×1; neighbours 2 W at 1.96–2.12 Å, 1 Er at 2.23 Å
O ×1; neighbours 1 W at 1.81 Å, 1 Er at 2.28 Å, 1 Tl at 2.52 Å
O ×1; neighbours 1 W at 1.80 Å, 1 Er at 2.25 Å, 1 Tl at 2.82 Å
O ×1; neighbours 1 W at 1.92 Å, 1 Mg at 2.02 Å, 1 Er at 2.22 Å, 1 Tl at 2.98 Å
O ×1; neighbours 1 W at 1.82 Å, 1 Er at 2.26 Å, 1 Tl at 2.67 Å
Volume 321.2 Å³ per formula unit, formation energy -5874 kJ/mol

---

Pb2P2O7
Space group P-1 (No. 2), 44 atoms in the conventional cell
Cell: a = 6.909 Å, b = 6.921 Å, c = 12.727 Å, α = 82.84 °, β = 88.86 °, γ = 89.75 °
P ×2; neighbours 4 O at 1.51–1.62 Å
P ×2; neighbours 4 O at 1.50–1.61 Å
P ×2; neighbours 4 O at 1.50–1.62 Å
P ×2; neighbours 4 O at 1.51–1.63 Å
Pb ×2; neighbours 8 O at 2.45–3.08 Å
Pb ×2; neighbours 8 O at 2.40–2.99 Å
Pb ×2; neighbours 8 O at 2.41–2.99 Å
Pb ×2; neighbours 7 O at 2.44–2.97 Å
O ×2; neighbours 1 P at 1.51 Å, 2 Pb at 2.63–2.66 Å
O ×2; neighbours 1 P at 1.52 Å, 2 Pb at 2.41–2.51 Å
O ×2; neighbours 1 P at 1.52 Å, 3 Pb at 2.47–3.08 Å
O ×2; neighbours 2 P at 1.61 Å, 1 Pb at 2.99 Å
O ×2; neighbours 1 P at 1.53 Å, 3 Pb at 2.56–2.88 Å
O ×2; neighbours 1 P at 1.50 Å, 1 Pb at 2.40 Å
O ×2; neighbours 1 P at 1.53 Å, 3 Pb at 2.49–2.81 Å
O ×2; neighbours 1 P at 1.53 Å, 3 Pb at 2.45–2.78 Å
O ×2; neighbours 1 P at 1.51 Å, 2 Pb at 2.55–2.82 Å
O ×2; neighbours 1 P at 1.52 Å, 3 Pb at 2.50–2.87 Å
O ×2; neighbours 1 P at 1.52 Å, 2 Pb at 2.47 Å
O ×2; neighbours 2 P at 1.62 Å, 1 Pb at 2.97 Å
O ×2; neighbours 1 P at 1.50 Å, 2 Pb at 2.49–2.85 Å
O ×2; neighbours 1 P at 1.52 Å, 3 Pb at 2.44–2.99 Å
Volume 150.9 Å³ per formula unit, formation energy -2290 kJ/mol

---

Na6Ca2Ti6Si5S7O48
Space group P1 (No. 1), 222 atoms in the conventional cell
Cell: a = 8.673 Å, b = 14.928 Å, c = 22.439 Å, α = 90.16 °, β = 90.30 °, γ = 90.30 °
Na: neighbours 5 to 8 O at 2.17–3.04 Å
Ca: neighbours 6 O at 2.12–2.43 Å
Ti: neighbours 5 to 6 O at 1.74–2.53 Å
Si: neighbours 4 O at 1.55–1.73 Å
S: neighbours 4 O at 1.43–1.52 Å
O: neighbours 0 to 1 S at 1.43–1.52 Å, 0 to 1 Ti at 1.74–2.53 Å, 0 to 1 Si at 1.55–1.73 Å, 0 to 3 Na at 2.17–3.04 Å, 0 to 1 Ca at 2.12–2.43 Å
Volume 968.3 Å³ per formula unit, formation energy -17706 kJ/mol

---

Ba2MgSi2
Space group C2/m (No. 12), 10 atoms in the conventional cell
Cell: a = 5.302 Å, b = 5.302 Å, c = 10.993 Å, β = 103.73 °
Ba ×4; neighbours 1 Mg at 3.34 Å, 4 Si at 3.41 Å, 12 Ba at 3.75–5.30 Å
Mg ×2; neighbours 8 Si at 2.91 Å, 2 Ba at 3.34 Å
Si ×4; neighbours 1 Si at 2.39 Å, 4 Mg at 2.91 Å, 4 Ba at 3.41 Å
Volume 150.1 Å³ per formula unit, formation energy -52 kJ/mol

---

NdRuCo
Space group Imma (No. 74), 12 atoms in the conventional cell
Cell: a = 5.209 Å, b = 5.241 Å, c = 7.522 Å
Nd ×4; neighbours 6 Co at 3.06–3.12 Å, 6 Ru at 3.08–3.09 Å, 4 Nd at 3.21–3.23 Å
Co ×4; neighbours 2 Co at 2.62 Å, 4 Ru at 2.64 Å, 6 Nd at 3.06–3.12 Å
Ru ×4; neighbours 2 Ru at 2.60 Å, 4 Co at 2.64 Å, 6 Nd at 3.08–3.09 Å
Volume 51.3 Å³ per formula unit, formation energy -45 kJ/mol

---

KMnTe2
Space group I-4m2 (No. 119), 8 atoms in the conventional cell
Cell: a = 4.076 Å, c = 15.685 Å
K ×2; neighbours 8 Te at 3.61 Å, 4 K at 4.08 Å
Mn ×2; neighbours 4 Te at 2.68 Å
Te ×4; neighbours 2 Mn at 2.68 Å, 4 K at 3.61 Å
Volume 130.3 Å³ per formula unit, formation energy -260 kJ/mol